# K5Sb4 polymorphs (computed, from a machine-learned potential, ±6 kJ/mol)

A) C2/m, 343.8 Å³ per formula unit, relative energy 0.0 kJ/mol; a = 12.223 Å, b = 5.417 Å, c = 11.203 Å, β = 112.0 °
   K (0.399, 0.500, 0.108): 7 Sb at 3.57–3.71 Å, 8 K at 4.05–4.60 Å
   K (0.247, 0.000, 0.334): 6 Sb at 3.64–3.71 Å, 9 K at 4.01–4.60 Å
   K (0.500, 0.501, 0.500): 4 Sb at 3.50 Å, 8 K at 4.00–4.09 Å
   Sb (0.545, 0.000, 0.325): 1 Sb at 2.80 Å, 8 K at 3.50–3.71 Å
   Sb (0.107, 0.500, 0.109): 2 Sb at 2.80–2.82 Å, 7 K at 3.57–3.71 Å
B) P-1, 350.2 Å³ per formula unit, relative energy 52.0 kJ/mol; a = 6.470 Å, b = 6.740 Å, c = 8.082 Å, α = 91.6 °, β = 90.5 °, γ = 96.2 °
   K (0.254, 0.802, 0.973): 6 Sb at 3.47–4.03 Å, 8 K at 3.78–4.97 Å
   K (0.206, 0.472, 0.344): 6 Sb at 3.46–4.19 Å, 7 K at 3.72–4.85 Å
   K (0.500, 0.000, 0.500): 6 Sb at 3.40–3.65 Å, 8 K at 4.01–4.64 Å
   Sb (0.016, 0.971, 0.327): 2 Sb at 2.79–2.82 Å, 7 K at 3.40–4.19 Å
   Sb (0.287, 0.328, 0.788): 1 Sb at 2.79 Å, 8 K at 3.51–4.03 Å


# K5U2O4F9 polymorphs (±3 kcal/mol)

1) C2/c, 333.5 Å³ per formula unit, relative energy 0.0 kcal/mol; a = 19.561 Å, b = 6.045 Å, c = 11.510 Å, β = 101.4 °
   K: 4 to 6 F at 2.50–2.86 Å, 2 to 3 O at 2.75–3.11 Å
   U: 2 O at 1.81 Å, 5 F at 2.24–2.36 Å
   O: 1 U at 1.81 Å, 3 K at 2.75–3.11 Å
   F: 1 to 2 U at 2.24–2.36 Å, 2 to 3 K at 2.50–2.86 Å
2) Cc, 379.0 Å³ per formula unit, relative energy 28.3 kcal/mol; a = 19.514 Å, b = 6.501 Å, c = 12.132 Å, β = 100.0 °
   K: 4 to 6 F at 2.50–2.99 Å, 0 to 3 O at 2.83–3.36 Å
   U: 2 O at 1.80 Å, 5 F at 2.20–2.38 Å
   O: 1 U at 1.80 Å, 2 to 3 K at 2.83–3.36 Å
   F: 1 to 2 U at 2.20–2.38 Å, 2 to 3 K at 2.50–2.99 Å


# K6H18Sb2S8O9 polymorphs (±7 kcal/mol)

A) P2_1, 667.8 Å³ per formula unit, energy above the lowest 353.9 kcal/mol
   K: 0 to 3 H at 2.53–2.89 Å, 2 to 6 O at 2.49–3.54 Å, 1 to 6 S at 3.12–4.02 Å
   Sb: 0 to 2 H at 1.70 Å, 1 O at 2.03–2.13 Å, 1 to 3 S at 2.41–2.81 Å
   H: 0 to 3 K at 2.53–2.89 Å, 0 to 1 O at 0.97–0.99 Å, 0 to 1 S at 1.34–1.37 Å, 0 to 1 Sb at 1.70 Å
   S: 0 to 2 S at 2.02–2.08 Å, 0 to 4 K at 3.12–4.02 Å, 0 to 1 Sb at 2.41–2.81 Å, 0 to 1 H at 1.34–1.37 Å, 0 to 1 O at 1.53 Å
   O: 0 to 2 H at 0.97–0.99 Å, 0 to 1 O at 1.45–1.49 Å, 2 to 4 K at 2.49–3.54 Å, 0 to 1 S at 1.53 Å, 0 to 1 Sb at 2.03–2.13 Å

B) Pc, 661.3 Å³ per formula unit, energy above the lowest 0.0 kcal/mol
   K: 3 to 5 O at 2.70–3.22 Å, 4 to 5 S at 3.21–3.57 Å
   Sb: 4 S at 2.31–2.35 Å
   H: 1 O at 0.97 Å
   S: 1 Sb at 2.31–2.35 Å, 2 to 4 K at 3.21–3.57 Å
   O: 2 H at 0.97 Å, 2 to 3 K at 2.70–3.22 Å


# K6InP3 polymorphs (±7 meV/atom)

1) P1, 318.8 Å³ per formula unit, energy above the lowest 0 meV/atom
   K: 4 P at 3.14–3.84 Å, 7 to 10 K at 3.20–5.07 Å, 0 to 2 In at 3.44–4.30 Å
   In: 3 P at 2.51–2.56 Å, 9 K at 3.44–4.30 Å
   P: 1 In at 2.51–2.56 Å, 8 K at 3.14–3.84 Å

2) P-1, 318.4 Å³ per formula unit, energy above the lowest 4 meV/atom
   K: 3 to 4 P at 3.21–3.58 Å, 7 to 9 K at 3.31–5.03 Å, 0 to 2 In at 3.47–4.24 Å
   In: 3 P at 2.53–2.56 Å, 8 K at 3.47–4.24 Å
   P: 1 In at 2.53–2.56 Å, 7 to 8 K at 3.21–3.58 Å


# K6MgBi2O8 polymorphs

A) P1, 329.4 Å³ per formula unit, relative energy 0 meV/atom
   K: 4 to 6 O at 2.55–3.47 Å
   Mg: 4 O at 1.96–2.00 Å
   Bi: 3 to 5 O at 2.01–2.13 Å
   O: 0 to 1 Mg at 1.96–2.00 Å, 1 Bi at 2.01–2.13 Å, 3 to 5 K at 2.55–3.47 Å
B) P1, 313.2 Å³ per formula unit, relative energy 11 meV/atom
   K: 4 to 7 O at 2.46–3.54 Å
   Mg: 4 O at 1.96–2.03 Å
   Bi: 3 to 5 O at 2.01–2.13 Å
   O: 0 to 1 Mg at 1.96–2.03 Å, 1 Bi at 2.01–2.13 Å, 3 to 6 K at 2.46–3.54 Å
C) P1, 326.8 Å³ per formula unit, relative energy 85 meV/atom
   K: 5 O at 2.48–3.05 Å
   Mg: 3 O at 1.89–1.93 Å
   Bi: 5 O at 2.01–2.52 Å
   O: 1 to 2 Bi at 2.01–2.52 Å, 2 to 5 K at 2.48–3.05 Å, 0 to 1 Mg at 1.89–1.93 Å


# K6MgSb2S8 polymorphs (±11 kJ/mol)

1) Cm, 505.8 Å³ per formula unit, relative energy 66.8 kJ/mol
   K: 5 to 7 S at 3.01–3.45 Å
   Mg: 4 S at 2.28–2.49 Å
   Sb: 3 to 4 S at 2.31–2.47 Å
   S: 0 to 1 Mg at 2.28–2.49 Å, 3 to 5 K at 3.01–3.45 Å, 0 to 1 Sb at 2.31–2.47 Å

2) P1, 511.3 Å³ per formula unit, relative energy 0.0 kJ/mol
   K: 5 to 7 S at 3.04–3.91 Å
   Mg: 4 S at 2.35–2.56 Å
   Sb: 3 to 4 S at 2.32–2.44 Å
   S: 0 to 1 Mg at 2.35–2.56 Å, 4 to 5 K at 3.04–3.91 Å, 0 to 1 Sb at 2.32–2.44 Å

3) Cm, 494.6 Å³ per formula unit, relative energy 29.1 kJ/mol
   K: 6 to 8 S at 3.04–3.97 Å
   Mg: 4 S at 2.36–2.51 Å
   Sb: 3 to 4 S at 2.33–2.43 Å
   S: 0 to 1 Sb at 2.33–2.43 Å, 3 to 6 K at 3.04–3.97 Å, 0 to 1 Mg at 2.36–2.51 Å